Relaxed crystal structure (calculated, ±0.05 eV/atom)

Mn3As2
Space group C2/m (No. 12), 20 atoms in the conventional cell
Cell: a = 13.200 Å, b = 3.687 Å, c = 8.945 Å, β = 132.14 °
Mn ×4; neighbours 5 As at 2.59–2.64 Å, 10 Mn at 2.85–3.71 Å
Mn ×4; neighbours 5 As at 2.49–2.60 Å, 9 Mn at 2.76–3.69 Å
Mn ×2; neighbours 6 As at 2.58–2.74 Å, 8 Mn at 2.92–3.71 Å
Mn ×2; neighbours 4 As at 2.49–2.60 Å, 10 Mn at 2.76–3.69 Å
As ×4; neighbours 8 Mn at 2.59–2.74 Å
As ×4; neighbours 7 Mn at 2.49–2.60 Å
Volume 80.7 Å³ per formula unit, formation energy -0.319 eV/atom